Crystal structure (calculated, machine-learned potential, ±0.7 kcal/mol per atom)

CoMn3Fe2P6O24
Space group P1 (No. 1), 36 atoms in the conventional cell
Cell: a = 8.148 Å, b = 8.226 Å, c = 8.485 Å, α = 61.05 °, β = 61.77 °, γ = 62.36 °
Mn ×1 at 0.3608 0.3542 0.3539
Mn ×1 at 0.1467 0.1391 0.1444
Mn ×1 at 0.6402 0.6491 0.6443
Fe ×1 at 0.0014 0.0001 0.9889
Fe ×1 at 0.5016 0.4986 0.5023
Co ×1 at 0.8515 0.8518 0.8566
P ×1 at 0.4473 0.7508 0.0506
P ×1 at 0.7522 0.0478 0.4546
P ×1 at 0.0412 0.4597 0.7491
P ×1 at 0.9600 0.5382 0.2469
P ×1 at 0.2504 0.9520 0.5489
P ×1 at 0.5500 0.2511 0.9517
O ×1 at 0.6789 0.8917 0.4894
O ×1 at 0.8901 0.5172 0.6616
O ×1 at 0.4836 0.6861 0.8977
O ×1 at 0.2420 0.9109 0.0680
O ×1 at 0.6041 0.8238 0.0170
O ×1 at 0.4307 0.5910 0.2530
O ×1 at 0.9080 0.0685 0.2538
O ×1 at 0.5908 0.2518 0.4389
O ×1 at 0.0106 0.3843 0.1695
O ×1 at 0.2491 0.4493 0.6042
O ×1 at 0.9475 0.7448 0.0936
O ×1 at 0.1810 0.9823 0.4004
O ×1 at 0.8170 0.0071 0.6126
O ×1 at 0.0473 0.2520 0.8960
O ×1 at 0.7524 0.5498 0.3944
O ×1 at 0.9930 0.6071 0.8345
O ×1 at 0.4128 0.7480 0.5671
O ×1 at 0.0969 0.9342 0.7506
O ×1 at 0.5689 0.4089 0.7477
O ×1 at 0.3884 0.1820 0.9886
O ×1 at 0.7532 0.0908 0.9340
O ×1 at 0.5160 0.3192 0.1014
O ×1 at 0.1114 0.4937 0.3285
O ×1 at 0.3228 0.1129 0.5054
Volume 417.6 Å³ per formula unit, formation energy -1802 kcal/mol